## Crystal structures (calculated, ±0.7 kcal/mol per atom)

### MgF2
Space group Amm2 (No. 38), 6 atoms in the conventional cell
Cell: a = 3.155 Å, b = 2.770 Å, c = 6.879 Å
Mg ×2 at 0.0000 0.5000 0.4876; neighbours 7 F at 1.97–2.13 Å
F ×2 at 0.5000 0.0000 0.4366; neighbours 4 Mg at 2.13 Å
F ×2 at 0.0000 0.5000 0.2009; neighbours 3 Mg at 1.97–2.02 Å
Volume 30.1 Å³ per formula unit, formation energy -250 kcal/mol

### MgF2
Space group P4_2/mnm (No. 136), 6 atoms in the conventional cell
Cell: a = 4.598 Å, c = 3.031 Å
Mg ×2 at 0.5000 0.5000 0.5000; neighbours 6 F at 1.97 Å
F ×4 at 0.6969 0.6969 0.0000; neighbours 3 Mg at 1.97 Å
Volume 32.1 Å³ per formula unit, formation energy -269 kcal/mol

### MgMn6O7F5
Space group P1 (No. 1), 19 atoms in the conventional cell
Cell: a = 5.008 Å, b = 5.545 Å, c = 7.604 Å, α = 87.42 °, β = 84.87 °, γ = 82.22 °
Mg ×1 at 0.4545 0.8880 0.1876; neighbours 3 F at 1.93–2.24 Å, 3 O at 1.94–2.11 Å
Mn ×1 at 0.4949 0.4817 0.9848; neighbours 4 O at 1.85–2.04 Å, 2 F at 2.11–2.20 Å
Mn ×1 at 0.6586 0.2844 0.3900; neighbours 4 O at 1.79–2.09 Å, 1 F at 2.08 Å, 1 Mn at 2.81 Å
Mn ×1 at 0.5117 0.7991 0.6488; neighbours 3 O at 1.84–1.94 Å, 3 F at 1.98–2.29 Å
Mn ×1 at 0.9715 0.6640 0.3056; neighbours 4 O at 1.90–2.18 Å, 2 F at 2.01–2.22 Å, 1 Mn at 2.81 Å
Mn ×1 at 0.0608 0.3690 0.6785; neighbours 3 O at 2.02–2.11 Å, 2 F at 2.13–2.16 Å
Mn ×1 at 0.9701 0.0141 0.9936; neighbours 3 O at 1.82–1.97 Å, 3 F at 2.00–2.14 Å
O ×1 at 0.7778 0.5703 0.5201; neighbours 4 Mn at 1.91–2.11 Å
O ×1 at 0.7805 0.0246 0.2276; neighbours 3 Mn at 1.94–2.18 Å, 1 Mg at 1.94 Å
O ×1 at 0.8119 0.2995 0.8992; neighbours 3 Mn at 1.82–2.05 Å
O ×1 at 0.6713 0.5361 0.2066; neighbours 3 Mn at 1.93–2.03 Å, 1 Mg at 2.11 Å
O ×1 at 0.6681 0.0710 0.5743; neighbours 2 Mn at 1.79–1.84 Å
O ×1 at 0.3599 0.5345 0.7619; neighbours 3 Mn at 1.88–2.02 Å
O ×1 at 0.1781 0.7166 0.0886; neighbours 3 Mn at 1.90–2.04 Å, 1 Mg at 2.00 Å
F ×1 at 0.6602 0.8260 0.9166; neighbours 3 Mn at 2.12–2.25 Å, 1 Mg at 2.24 Å
F ×1 at 0.2499 0.8257 0.4147; neighbours 1 Mg at 1.97 Å, 2 Mn at 2.01–2.29 Å
F ×1 at 0.2900 0.1870 0.0804; neighbours 1 Mg at 1.93 Å, 2 Mn at 2.11–2.14 Å
F ×1 at 0.2384 0.3464 0.4095; neighbours 3 Mn at 2.08–2.22 Å
F ×1 at 0.1917 0.0027 0.7617; neighbours 3 Mn at 1.98–2.13 Å
Volume 208.2 Å³ per formula unit, formation energy -1043 kcal/mol